# Relaxed crystal structure (calculated, ±0.7 kcal/mol per atom)

NaLaMnWO6
Space group P2_1 (No. 4), 20 atoms in the conventional cell
Cell: a = 5.547 Å, b = 5.590 Å, c = 7.993 Å, β = 90.31 °
Na ×2 at 0.2462 0.7781 0.0005
La ×2 at 0.2571 0.7165 0.4996
Mn ×2 at 0.7487 0.7492 0.2411
W ×2 at 0.7542 0.7552 0.7663
O ×2 at 0.3334 0.2287 0.0164
O ×2 at 0.1700 0.2738 0.4906
O ×2 at 0.0702 0.5430 0.2174
O ×2 at 0.0312 0.5687 0.7780
O ×2 at 0.5470 0.4920 0.6964
O ×2 at 0.4816 0.9613 0.6965
Volume 123.9 Å³ per formula unit, formation energy −624 kcal/mol